Relaxed crystal structure (computed, machine-learned potential, ±0.7 kcal/mol per atom)

K2NiWP2O10
Space group P4_12_12 (No. 92), 64 atoms in the conventional cell
Cell: a = 9.123 Å, c = 10.662 Å
K ×8 at 0.4996 0.2116 0.0399
Ni ×4 at 0.1384 0.1384 0.0000
P ×8 at 0.8304 0.3218 0.0030
W ×4 at 0.6094 0.6094 0.0000
O ×8 at 0.9554 0.9916 0.3682
O ×8 at 0.2804 0.2621 0.6286
O ×8 at 0.7536 0.7603 0.3584
O ×8 at 0.7169 0.9847 0.2221
O ×8 at 0.8154 0.5060 0.7334
Volume 221.8 Å³ per formula unit, formation energy -876 kcal/mol

* * *

Relaxed crystal structures (±0.05 eV/atom)

### K2NaGaCl6
Space group Fm-3m (No. 225), 40 atoms in the conventional cell
Cell: a = 9.990 Å
K ×8 at 0.2500 0.2500 0.2500; neighbours 12 Cl at 3.54 Å
Na ×4 at 0.0000 0.0000 0.0000; neighbours 6 Cl at 2.65 Å
Ga ×4 at 0.5000 0.0000 0.0000; neighbours 6 Cl at 2.34 Å
Cl ×24 at 0.7346 0.0000 0.0000; neighbours 1 Ga at 2.34 Å, 1 Na at 2.65 Å, 4 K at 3.54 Å
Volume 249.3 Å³ per formula unit, formation energy -1.878 eV/atom
Same arrangement of atoms: Rb2CuMoCl6, Sr2BiTiO6, Rb2CuInBr6, CaY2TiO6

---

### KSn4P3O12
Space group R3c (No. 161), 120 atoms in the conventional cell
Cell: a = 9.700 Å, c = 24.276 Å
K ×6 at 0.0000 0.0000 0.3442; neighbours 12 O at 2.75–3.11 Å
Sn ×18 at 0.8455 0.2570 0.3901; neighbours 3 O at 2.10 Å
Sn ×6 at 0.3333 0.6667 0.3600; neighbours 3 O at 2.11 Å
P ×18 at 0.2057 0.3391 0.4273; neighbours 4 O at 1.53 Å
O ×18 at 0.2901 0.8786 0.5971; neighbours 1 P at 1.53 Å, 1 Sn at 2.10 Å, 1 K at 3.11 Å
O ×18 at 0.1538 0.6508 0.4132; neighbours 1 P at 1.54 Å, 1 Sn at 2.11 Å, 1 K at 2.90 Å
O ×18 at 0.4696 0.4582 0.6503; neighbours 1 P at 1.54 Å, 1 Sn at 2.11 Å, 1 K at 2.81 Å
O ×18 at 0.0366 0.5883 0.5492; neighbours 1 P at 1.54 Å, 1 Sn at 2.10 Å, 1 K at 2.75 Å
Volume 329.7 Å³ per formula unit, formation energy -2.190 eV/atom

---

### Nb8PdSi2Sb4
Space group I-42m (No. 121), 30 atoms in the conventional cell
Cell: a = 10.422 Å, c = 4.957 Å
Nb ×16 at 0.0812 0.7073 0.7557; neighbours 2 Si at 2.62–2.64 Å, 4 Sb at 2.84–3.06 Å, 7 Nb at 2.96–3.28 Å, 1 Pd at 3.39 Å
Si ×4 at 0.5000 0.0000 0.5000; neighbours 2 Si at 2.48 Å, 8 Nb at 2.62–2.64 Å
Sb ×8 at 0.1513 0.1513 0.7235; neighbours 1 Pd at 2.62 Å, 8 Nb at 2.84–3.06 Å
Pd ×2 at 0.0000 0.0000 0.0000; neighbours 4 Sb at 2.62 Å, 8 Nb at 3.39 Å
Volume 269.2 Å³ per formula unit, formation energy -0.573 eV/atom
Same arrangement of atoms: Nb8Co2PdSb4